Reaction energies between solids at 0 K (calculated, from a machine-learned potential)

CsF + XeF6 ⟶ CsXeF7   -82 ± 6 kJ/mol
MnTe + Cs2Te ⟶ Cs2MnTe2   -78 ± 14 kJ/mol
BiCl3 + 3 TlCl ⟶ Tl3BiCl6   -36 ± 7 kJ/mol

5 Bi2O3 + 3 Nb2O5 ⟶ 2 Bi5Nb3O15   -2.91 ± 0.7 eV
3 ZnO + 2 SO3 ⟶ Zn3S2O9   -3.58 ± 0.3 eV
Sb2O3 + CrO3 ⟶ CrSb2O6   -2.05 ± 0.15 eV

Fe2O3 + 4 Li2O ⟶ Li8Fe2O7   -46 ± 30 kJ/mol
La2O3 + 2 CeO2 ⟶ La2Ce2O7   22 ± 18 kJ/mol
2 ZrF4 + BaF2 ⟶ BaZr2F10   -32 ± 9 kJ/mol
ZrS2 + Pr2S3 ⟶ Pr2ZrS5   -53 ± 18 kJ/mol

2 KCl + TbCl3 → K2TbCl5
Formation energies (eV): KCl -4.53; TbCl3 -10.49; K2TbCl5 -20.09.
ΔE = 1×(-20.09) − 2×(-4.53) − 1×(-10.49) = -0.54 ± 0.06 eV

3 BaS + 2 ZrS2 → Ba3Zr2S7
Formation energies (eV): BaS -4.9065; ZrS2 -5.2276; Ba3Zr2S7 -26.1206.
ΔE = 1×(-26.1206) − 3×(-4.9065) − 2×(-5.2276) ≈ -0.95 ± 0.3 eV

Li2O + PtO2 → Li2PtO3
Formation energies (eV): Li2O -6.23; PtO2 -1.72; Li2PtO3 -9.09.
ΔE = 1×(-9.09) − 1×(-6.23) − 1×(-1.72) = -1.14 ± 0.1 eV